Relaxed crystal structures (computed, machine-learned potential, ±0.03 eV/atom)

### BaGe3O8
Space group C2/c (No. 15), 48 atoms in the conventional cell
Cell: a = 13.037 Å, b = 4.888 Å, c = 9.249 Å, β = 105.26 °
Ba ×4 at 0.5000 0.6305 0.2500; neighbours 12 O at 2.84–3.05 Å
Ge ×4 at 0.2500 0.7500 0.5000; neighbours 6 O at 1.86–1.93 Å, 2 Ge at 2.78 Å
Ge ×8 at 0.1963 0.2333 0.6214; neighbours 6 O at 1.82–1.97 Å, 1 Ge at 2.78 Å
O ×8 at 0.2295 0.9346 0.3099; neighbours 3 Ge at 1.87–1.93 Å, 1 Ba at 3.05 Å
O ×8 at 0.1308 0.9293 0.5271; neighbours 2 Ge at 1.82–1.86 Å, 2 Ba at 2.85–3.02 Å
O ×8 at 0.3205 0.0801 0.5728; neighbours 3 Ge at 1.89–1.97 Å, 1 Ba at 2.85 Å
O ×8 at 0.4289 0.1302 0.3471; neighbours 1 Ge at 1.86 Å, 2 Ba at 2.84 Å
Volume 142.1 Å³ per formula unit, formation energy −1.886 eV/atom

### Ba3GeO5
Space group I4/mcm (No. 140), 36 atoms in the conventional cell
Cell: a = 7.273 Å, c = 11.552 Å
Ba ×8 at 0.3191 0.8191 0.5000; neighbours 8 O at 2.62–2.95 Å
Ba ×4 at 0.5000 0.5000 0.2500; neighbours 10 O at 2.89–3.03 Å
Ge ×4 at 0.5000 0.0000 0.2500; neighbours 4 O at 1.75 Å
O ×16 at 0.3649 0.8649 0.1573; neighbours 1 Ge at 1.75 Å, 5 Ba at 2.62–3.03 Å
O ×4 at 0.5000 0.5000 0.0000; neighbours 6 Ba at 2.67–2.89 Å
Volume 152.8 Å³ per formula unit, formation energy −2.868 eV/atom

### Ba3GeO
Space group Pnma (No. 62), 20 atoms in the conventional cell
Cell: a = 7.576 Å, b = 10.695 Å, c = 7.503 Å
Ba ×4 at 0.0131 0.2500 0.5715; neighbours 2 O at 2.73 Å, 3 Ge at 3.30–4.15 Å
Ba ×8 at 0.7178 0.4626 0.2829; neighbours 2 O at 2.72 Å, 3 Ge at 3.33–3.79 Å
Ge ×4 at 0.0293 0.7500 0.9903; neighbours 9 Ba at 3.30–4.15 Å
O ×4 at 0.5000 0.5000 0.0000; neighbours 6 Ba at 2.72 Å
Volume 152.0 Å³ per formula unit, formation energy −1.520 eV/atom

### BaGeO3
Space group Pm-3m (No. 221), 5 atoms in the conventional cell
Cell: a = 3.886 Å
Ba ×1 at 0.0000 0.0000 0.0000; neighbours 12 O at 2.75 Å
Ge ×1 at 0.5000 0.5000 0.5000; neighbours 6 O at 1.94 Å
O ×3 at 0.5000 0.5000 0.0000; neighbours 2 Ge at 1.94 Å, 4 Ba at 2.75 Å
Volume 58.7 Å³ per formula unit, formation energy −2.463 eV/atom